Crystal structures (calculated, machine-learned potential, ±0.05 eV/atom)

### DyNiSn2
Space group Pnma (No. 62), 48 atoms in the conventional cell
Cell: a = 15.931 Å, b = 4.395 Å, c = 14.421 Å
Dy ×4; neighbours 9 Sn at 3.09–3.85 Å, 6 Ni at 3.24–3.40 Å, 4 Dy at 3.75–4.40 Å
Dy ×4; neighbours 5 Ni at 3.09–3.60 Å, 9 Sn at 3.09–3.43 Å, 4 Dy at 3.75–4.40 Å
Dy ×4; neighbours 9 Sn at 3.11–3.52 Å, 4 Ni at 3.12–3.21 Å, 4 Dy at 3.79–4.40 Å
Ni ×4; neighbours 5 Sn at 2.47–2.75 Å, 5 Dy at 3.12–3.60 Å
Ni ×4; neighbours 5 Sn at 2.50–2.63 Å, 5 Dy at 3.21–3.46 Å
Ni ×4; neighbours 5 Sn at 2.51–2.71 Å, 5 Dy at 3.09–3.40 Å
Sn ×4; neighbours 3 Ni at 2.47–2.63 Å, 3 Sn at 2.95–3.23 Å, 4 Dy at 3.12–3.31 Å
Sn ×4; neighbours 1 Ni at 2.50 Å, 4 Sn at 2.96–3.22 Å, 4 Dy at 3.11–3.52 Å
Sn ×4; neighbours 3 Ni at 2.51–2.71 Å, 5 Sn at 2.95–3.41 Å, 4 Dy at 3.10–3.19 Å
Sn ×4; neighbours 3 Ni at 2.51–2.58 Å, 6 Dy at 3.09–3.17 Å
Sn ×4; neighbours 2 Ni at 2.60–2.62 Å, 5 Dy at 3.38–3.85 Å, 2 Sn at 3.41 Å
Sn ×4; neighbours 3 Ni at 2.54–2.75 Å, 4 Dy at 3.09–3.39 Å, 4 Sn at 3.22 Å
Volume 84.2 Å³ per formula unit, formation energy −0.686 eV/atom

### Tb3Al2
Space group P4_2/mnm (No. 136), 20 atoms in the conventional cell
Cell: a = 8.247 Å, c = 7.500 Å
Tb ×4; neighbours 6 Al at 3.10 Å, 11 Tb at 3.51–4.76 Å
Tb ×4; neighbours 4 Al at 3.33 Å, 10 Tb at 3.51–3.75 Å
Tb ×4; neighbours 6 Al at 3.05–3.21 Å, 11 Tb at 3.55–4.70 Å
Al ×8; neighbours 2 Al at 2.75–2.91 Å, 8 Tb at 3.05–3.33 Å
Volume 127.5 Å³ per formula unit, formation energy −0.388 eV/atom